# Polymorphs of NF (calculated, ±1.3 kJ/mol)

a) P-1, 36.1 Å³ per formula unit, energy above the lowest 0.0 kJ/mol; a = 4.180 Å, b = 4.206 Å, c = 4.215 Å, α = 82.0 °, β = 82.7 °, γ = 82.1 °
   N (0.933, 0.934, 0.932): 1 N at 1.10 Å
   F (0.585, 0.588, 0.585): no near neighbours
b) P2_1, 39.2 Å³ per formula unit, energy above the lowest 236.5 kJ/mol; a = 3.328 Å, b = 6.589 Å, c = 3.935 Å, β = 114.8 °
   N (0.710, 0.239, 0.411): 1 F at 1.32 Å
   F (0.578, 0.385, 0.159): 1 N at 1.32 Å